# Crystal structure (calculated, machine-learned potential, ±0.03 eV/atom)

### LiFe2Si2O7
Space group P2_1/c (No. 14), 48 atoms in the conventional cell
Cell: a = 5.583 Å, b = 12.719 Å, c = 10.247 Å, β = 121.71 °
Li ×4; neighbours 3 O at 1.87–1.93 Å
Fe ×4; neighbours 5 O at 1.96–2.38 Å
Fe ×4; neighbours 4 O at 1.82–1.92 Å
Si ×4; neighbours 4 O at 1.60–1.65 Å
Si ×4; neighbours 4 O at 1.60–1.67 Å
O ×4; neighbours 1 Si at 1.60 Å, 1 Li at 1.92 Å, 1 Fe at 1.97 Å
O ×4; neighbours 2 Si at 1.65–1.67 Å, 1 Fe at 2.38 Å
O ×4; neighbours 1 Si at 1.63 Å, 1 Fe at 1.88 Å, 1 Li at 1.93 Å
O ×4; neighbours 1 Si at 1.65 Å, 2 Fe at 1.92–2.11 Å
O ×4; neighbours 1 Si at 1.61 Å, 1 Fe at 1.82 Å
O ×4; neighbours 1 Si at 1.60 Å, 1 Li at 1.87 Å, 1 Fe at 1.96 Å
O ×4; neighbours 1 Si at 1.63 Å, 2 Fe at 1.90–2.12 Å
Volume 154.8 Å³ per formula unit, formation energy -2.438 eV/atom